Crystal structures of BaMgNi3V2H2O10 (calculated, from a machine-learned potential, ±12 kJ/mol)

1) P1, 214.8 Å³ per formula unit, relative energy 0.0 kJ/mol; a = 5.857 Å, b = 5.878 Å, c = 7.412 Å, α = 89.8 °, β = 75.3 °, γ = 61.5 °
   Ba: 9 O at 2.65–3.56 Å
   Mg: 5 O at 1.97–2.13 Å
   V: 4 O at 1.74–1.88 Å
   Ni: 6 O at 1.95–2.37 Å
   H: 1 O at 0.97 Å
   O: 0 to 1 V at 1.74–1.88 Å, 0 to 3 Ni at 1.95–2.37 Å, 0 to 2 Ba at 2.65–3.56 Å, 0 to 1 Mg at 1.97–2.13 Å, 0 to 1 H at 0.97 Å
2) Cm, 217.8 Å³ per formula unit, relative energy 104.2 kJ/mol; a = 10.200 Å, b = 5.998 Å, c = 7.948 Å, β = 116.4 °
   Ba: 9 O at 2.67–3.02 Å
   Mg: 6 O at 2.04–2.24 Å
   V: 4 to 5 O at 1.66–2.08 Å
   Ni: 5 to 6 O at 1.92–2.25 Å
   H: 1 O at 0.98 Å
   O: 0 to 2 V at 1.66–2.08 Å, 0 to 1 Mg at 2.04–2.24 Å, 0 to 3 Ni at 1.92–2.25 Å, 0 to 2 Ba at 2.67–3.02 Å, 0 to 1 H at 0.98 Å